Relaxed crystal structures (computed, machine-learned potential, ±0.05 eV/atom)

### SrNiN
Space group Pnma (No. 62), 36 atoms in the conventional cell
Cell: a = 9.043 Å, b = 13.180 Å, c = 5.236 Å
Sr ×4; neighbours 4 N at 2.61–2.68 Å
Sr ×8; neighbours 4 N at 2.63–2.72 Å
Ni ×8; neighbours 2 N at 1.79–1.85 Å
Ni ×4; neighbours 2 N at 1.77 Å
N ×4; neighbours 2 Ni at 1.85 Å, 4 Sr at 2.61–2.72 Å
N ×8; neighbours 2 Ni at 1.77–1.79 Å, 4 Sr at 2.63–2.69 Å
Volume 52.0 Å³ per formula unit, formation energy −0.581 eV/atom

### Ag2Ga2TeSe3
Space group C2 (No. 5), 16 atoms in the conventional cell
Cell: a = 12.594 Å, b = 5.990 Å, c = 6.115 Å, β = 117.69 °
Ga ×4; neighbours 3 Se at 2.41 Å, 1 Te at 2.59 Å
Ag ×4; neighbours 3 Se at 2.62–2.64 Å, 1 Te at 2.75 Å
Te ×2; neighbours 2 Ga at 2.59 Å, 2 Ag at 2.75 Å
Se ×2; neighbours 2 Ga at 2.41 Å, 2 Ag at 2.62 Å
Se ×4; neighbours 2 Ga at 2.41 Å, 2 Ag at 2.64 Å
Volume 204.2 Å³ per formula unit, formation energy −0.503 eV/atom

### Cs2LiBiF6
Space group Fm-3m (No. 225), 40 atoms in the conventional cell
Cell: a = 8.834 Å
Cs ×8; neighbours 12 F at 3.12 Å
Li ×4; neighbours 6 F at 2.16 Å
Bi ×4; neighbours 6 F at 2.26 Å
F ×24; neighbours 1 Li at 2.16 Å, 1 Bi at 2.26 Å, 4 Cs at 3.12 Å
Volume 172.3 Å³ per formula unit, formation energy −2.772 eV/atom

### Pd2AlGa
Space group Cm (No. 8), 8 atoms in the conventional cell
Cell: a = 9.161 Å, b = 3.051 Å, c = 4.255 Å, β = 106.32 °
Al ×2 at 0.9960 0.0000 0.9418; neighbours 7 Pd at 2.59–2.62 Å, 3 Ga at 2.87–2.98 Å
Ga ×2 at 0.7530 0.0000 0.3081; neighbours 7 Pd at 2.60–2.62 Å, 3 Al at 2.87–2.98 Å
Pd ×2 at 0.7584 0.5000 0.8115; neighbours 3 Al at 2.59–2.61 Å, 4 Ga at 2.62 Å, 6 Pd at 2.92–3.05 Å
Pd ×2 at 0.9927 0.5000 0.4386; neighbours 3 Ga at 2.60 Å, 4 Al at 2.61 Å, 6 Pd at 2.92–3.05 Å
Volume 57.1 Å³ per formula unit, formation energy -0.803 eV/atom

### Fe3B7IO13
Space group F-43c (No. 219), 192 atoms in the conventional cell
Cell: a = 12.138 Å
Fe ×24 at 0.7500 0.5000 0.7500; neighbours 4 O at 2.07 Å, 2 I at 3.03 Å
B ×24 at 0.5000 0.5000 0.7500; neighbours 4 O at 1.46 Å
B ×32 at 0.5794 0.4206 0.5794; neighbours 4 O at 1.43–1.67 Å
I ×8 at 0.2500 0.7500 0.7500; neighbours 6 Fe at 3.03 Å
O ×8 at 0.5000 0.5000 0.5000; neighbours 4 B at 1.67 Å
O ×96 at 0.5959 0.3204 0.5195; neighbours 2 B at 1.43–1.46 Å, 1 Fe at 2.07 Å
Volume 223.5 Å³ per formula unit, formation energy -2.367 eV/atom

### MgPd2Au
Space group Fm-3m (No. 225), 16 atoms in the conventional cell
Cell: a = 6.284 Å
Mg ×4 at 0.0000 0.0000 0.5000; neighbours 8 Pd at 2.72 Å, 6 Au at 3.14 Å
Pd ×8 at 0.2500 0.7500 0.2500; neighbours 4 Au at 2.72 Å, 4 Mg at 2.72 Å, 6 Pd at 3.14 Å
Au ×4 at 0.0000 0.0000 0.0000; neighbours 8 Pd at 2.72 Å, 6 Mg at 3.14 Å
Volume 62.0 Å³ per formula unit, formation energy -0.509 eV/atom

### LiMnHPO5
Space group P1 (No. 1), 18 atoms in the conventional cell
Cell: a = 4.820 Å, b = 6.563 Å, c = 7.580 Å, α = 64.73 °, β = 75.75 °, γ = 86.52 °
Li ×1 at 0.6121 0.6847 0.9928; neighbours 4 O at 1.94–2.06 Å
Li ×1 at 0.4455 0.2660 0.0017; neighbours 5 O at 1.92–2.18 Å
Mn ×1 at 0.8895 0.5610 0.6021; neighbours 4 O at 2.02–2.67 Å
Mn ×1 at 0.0263 0.9794 0.9999; neighbours 8 O at 1.90–2.63 Å
P ×1 at 0.2297 0.7250 0.7196; neighbours 1 H at 1.41 Å, 2 O at 1.58 Å
P ×1 at 0.8270 0.2708 0.2588; neighbours 1 H at 1.41 Å, 2 O at 1.50–1.54 Å
H ×1 at 0.3290 0.9491 0.5906; neighbours 1 P at 1.41 Å
H ×1 at 0.7491 0.0877 0.4509; neighbours 1 P at 1.41 Å
O ×1 at 0.5877 0.8011 0.3122; neighbours 2 O at 1.44–1.47 Å, 1 Mn at 2.63 Å
O ×1 at 0.5084 0.6056 0.7809; neighbours 1 P at 1.58 Å, 2 Li at 2.06–2.12 Å, 1 Mn at 2.08 Å
O ×1 at 0.8803 0.7250 0.3089; neighbours 1 O at 1.47 Å, 2 Mn at 2.02–2.18 Å
O ×1 at 0.3905 0.1188 0.8213; neighbours 1 O at 1.45 Å, 1 Mn at 1.93 Å, 1 Li at 2.05 Å
O ×1 at 0.0355 0.7459 0.9131; neighbours 1 P at 1.59 Å, 1 Mn at 1.90 Å, 1 Li at 1.99 Å
O ×1 at 0.0424 0.1922 0.1167; neighbours 1 P at 1.54 Å, 1 Li at 1.92 Å, 1 Mn at 1.96 Å
O ×1 at 0.5967 0.9245 0.1014; neighbours 1 O at 1.44 Å, 1 Mn at 2.02 Å, 2 Li at 2.05–2.18 Å
O ×1 at 0.9855 0.2310 0.7047; neighbours 1 O at 1.47 Å, 2 Mn at 2.03–2.19 Å
O ×1 at 0.5662 0.3700 0.1838; neighbours 1 P at 1.50 Å, 2 Li at 1.94–1.99 Å
O ×1 at 0.2986 0.2621 0.6408; neighbours 2 O at 1.45–1.47 Å, 2 Mn at 2.61–2.67 Å
Volume 104.9 Å³ per formula unit, formation energy -1.126 eV/atom